## Crystal structures (computed, ±0.05 eV/atom)

KBiHfSnO6
Space group R3 (No. 146), 30 atoms in the conventional cell
Cell: a = 5.743 Å, c = 14.372 Å
K ×3 at 0.6667 0.3333 0.0777; neighbours 12 O at 2.69–3.09 Å
Hf ×3 at 0.6667 0.3333 0.3237; neighbours 6 O at 1.99–2.20 Å
Sn ×3 at 0.3333 0.6667 0.1700; neighbours 6 O at 2.05 Å
Bi ×3 at 0.0000 0.0000 0.2083; neighbours 6 O at 2.22–2.61 Å
O ×9 at 0.1210 0.8100 0.0987; neighbours 1 Sn at 2.05 Å, 1 Hf at 2.20 Å, 1 Bi at 2.22 Å, 2 K at 2.69–3.09 Å
O ×9 at 0.5573 0.5604 0.2527; neighbours 1 Hf at 1.99 Å, 1 Sn at 2.06 Å, 1 Bi at 2.61 Å, 2 K at 2.83–3.04 Å
Volume 136.9 Å³ per formula unit, formation energy −2.344 eV/atom

---

KBiHfZrO6
Space group P1 (No. 1), 10 atoms in the conventional cell
Cell: a = 5.826 Å, b = 5.840 Å, c = 5.864 Å, α = 89.29 °, β = 60.27 °, γ = 60.15 °
K ×1 at 0.5088 0.2407 0.7395; neighbours 12 O at 2.59–3.37 Å
Hf ×1 at 0.0062 0.9831 0.0045; neighbours 6 O at 2.01–2.17 Å
Zr ×1 at 0.0128 0.4990 0.4754; neighbours 6 O at 2.00–2.22 Å
Bi ×1 at 0.6167 0.6372 0.1242; neighbours 5 O at 2.18–2.42 Å
O ×1 at 0.4924 0.7389 0.8036; neighbours 1 Hf at 2.04 Å, 1 Zr at 2.22 Å, 1 Bi at 2.30 Å, 2 K at 2.89–2.99 Å
O ×1 at 0.4956 0.2953 0.2385; neighbours 1 Zr at 2.02 Å, 1 Hf at 2.16 Å, 1 Bi at 2.42 Å, 2 K at 2.91–2.99 Å
O ×1 at 0.9548 0.8053 0.3056; neighbours 1 Zr at 2.00 Å, 1 Hf at 2.01 Å, 2 K at 2.59–3.37 Å
O ×1 at 0.9788 0.2639 0.7663; neighbours 1 Hf at 2.14 Å, 1 Zr at 2.17 Å, 1 Bi at 2.18 Å, 2 K at 2.89–2.95 Å
O ×1 at 0.9654 0.7322 0.8105; neighbours 1 Hf at 2.04 Å, 1 Zr at 2.22 Å, 1 Bi at 2.28 Å, 2 K at 2.85–3.04 Å
O ×1 at 0.9685 0.3042 0.2320; neighbours 1 Zr at 2.02 Å, 1 Hf at 2.17 Å, 1 Bi at 2.38 Å, 2 K at 2.87–3.04 Å
Volume 142.8 Å³ per formula unit, formation energy −2.867 eV/atom

---

Mg14HfBi
Space group P-6m2 (No. 187), 16 atoms in the conventional cell
Cell: a = 6.385 Å, c = 10.301 Å
Hf ×1 at 0.0000 0.0000 0.5000; neighbours 12 Mg at 3.10–3.19 Å
Mg ×3 at 0.9969 0.4985 0.0000; neighbours 10 Mg at 3.16–3.23 Å, 2 Bi at 3.19 Å
Mg ×3 at 0.0052 0.5026 0.5000; neighbours 10 Mg at 3.12–3.24 Å, 2 Hf at 3.19 Å
Mg ×6 at 0.1639 0.8361 0.2556; neighbours 1 Hf at 3.10 Å, 10 Mg at 3.12–3.25 Å, 1 Bi at 3.20 Å
Mg ×2 at 0.6667 0.3333 0.2549; neighbours 12 Mg at 3.14–3.20 Å
Bi ×1 at 0.0000 0.0000 0.0000; neighbours 12 Mg at 3.19 Å
Volume 363.7 Å³ per formula unit, formation energy 0.004 eV/atom

---

Mg6BiHfO8
Space group Pm (No. 6), 16 atoms in the conventional cell
Cell: a = 4.046 Å, b = 4.168 Å, c = 11.886 Å, β = 98.49 °
Hf ×1 at 0.3595 0.0000 0.1008; neighbours 5 O at 2.02–2.15 Å
Mg ×1 at 0.0177 0.5000 0.4789; neighbours 6 O at 1.97–2.25 Å
Mg ×1 at 0.5207 0.0000 0.4848; neighbours 6 O at 2.02–2.37 Å
Mg ×1 at 0.5969 0.5000 0.6615; neighbours 5 O at 2.03–2.10 Å
Mg ×1 at 0.4374 0.5000 0.2948; neighbours 6 O at 2.03–2.21 Å
Mg ×1 at 0.0973 0.0000 0.6617; neighbours 5 O at 2.02–2.11 Å
Mg ×1 at 0.9390 0.0000 0.2950; neighbours 6 O at 2.03–2.20 Å
Bi ×1 at 0.2007 0.5000 0.9054; neighbours 2 O at 2.39–2.76 Å
O ×1 at 0.1008 0.5000 0.6705; neighbours 5 Mg at 2.03–2.25 Å, 1 Bi at 2.76 Å
O ×1 at 0.9447 0.5000 0.3110; neighbours 5 Mg at 1.97–2.09 Å
O ×1 at 0.5971 0.0000 0.6610; neighbours 5 Mg at 2.02–2.08 Å
O ×1 at 0.4339 0.0000 0.2836; neighbours 5 Mg at 2.03–2.37 Å, 1 Hf at 2.15 Å
O ×1 at 0.3523 0.5000 0.1074; neighbours 2 Hf at 2.09 Å, 1 Mg at 2.20 Å, 1 Bi at 2.39 Å
O ×1 at 0.5195 0.5000 0.4829; neighbours 6 Mg at 2.02–2.21 Å
O ×1 at 0.8631 0.0000 0.1190; neighbours 2 Hf at 2.02–2.05 Å, 1 Mg at 2.07 Å
O ×1 at 0.0194 0.0000 0.4819; neighbours 6 Mg at 2.02–2.20 Å
Volume 198.3 Å³ per formula unit, formation energy −2.791 eV/atom

---

Mg14BiHfO16
Space group P1 (No. 1), 32 atoms in the conventional cell
Cell: a = 4.078 Å, b = 8.503 Å, c = 11.068 Å, α = 81.34 °, β = 89.75 °, γ = 89.88 °
Hf ×1 at 0.0052 0.4967 0.4924; neighbours 6 O at 2.04–2.13 Å
Mg ×1 at 0.0058 0.5488 0.0657; neighbours 5 O at 1.90–2.57 Å
Mg ×1 at 0.0063 0.9956 0.5020; neighbours 6 O at 1.97–2.20 Å
Mg ×1 at 0.5039 0.6984 0.9161; neighbours 5 O at 1.89–2.41 Å
Mg ×1 at 0.5051 0.3195 0.1047; neighbours 4 O at 2.02–2.10 Å
Mg ×1 at 0.5051 0.7592 0.5074; neighbours 6 O at 2.00–2.26 Å
Mg ×1 at 0.5052 0.2319 0.4947; neighbours 6 O at 2.00–2.25 Å
Mg ×1 at 0.5034 0.9684 0.7089; neighbours 6 O at 1.94–2.34 Å
Mg ×1 at 0.5034 0.4512 0.7048; neighbours 5 O at 2.03–2.33 Å
Mg ×1 at 0.5098 0.0242 0.3062; neighbours 5 O at 2.03–2.15 Å
Mg ×1 at 0.5067 0.5594 0.2681; neighbours 6 O at 1.99–2.46 Å
Mg ×1 at 0.0036 0.7164 0.7239; neighbours 6 O at 1.94–2.47 Å
Mg ×1 at 0.0026 0.1952 0.7159; neighbours 5 O at 2.05–2.55 Å
Mg ×1 at 0.0064 0.7990 0.2994; neighbours 5 O at 1.97–2.19 Å
Mg ×1 at 0.0073 0.2667 0.2879; neighbours 6 O at 1.96–2.43 Å
Bi ×1 at 0.8245 0.0588 0.9852; neighbours 2 O at 2.15–2.89 Å
O ×1 at 0.0048 0.9646 0.6819; neighbours 5 Mg at 1.97–2.09 Å
O ×1 at 0.0035 0.4516 0.6792; neighbours 1 Hf at 2.04 Å, 4 Mg at 2.06–2.38 Å
O ×1 at 0.0100 0.0266 0.3157; neighbours 5 Mg at 1.97–2.04 Å
O ×1 at 0.0065 0.5497 0.2979; neighbours 5 Mg at 2.06–2.57 Å, 1 Hf at 2.13 Å
O ×1 at 0.5040 0.6952 0.6985; neighbours 6 Mg at 2.06–2.41 Å
O ×1 at 0.5014 0.2191 0.6813; neighbours 5 Mg at 2.03–2.11 Å
O ×1 at 0.5064 0.7841 0.3113; neighbours 5 Mg at 2.03–2.15 Å
O ×1 at 0.5074 0.2781 0.2962; neighbours 6 Mg at 2.04–2.37 Å
O ×1 at 0.5068 0.9233 0.8858; neighbours 2 Mg at 1.89–1.94 Å, 1 Bi at 2.15 Å
O ×1 at 0.5062 0.5629 0.0880; neighbours 5 Mg at 1.99–2.07 Å
O ×1 at 0.5066 0.9960 0.4985; neighbours 6 Mg at 2.00–2.31 Å
O ×1 at 0.5052 0.4973 0.4921; neighbours 2 Hf at 2.04 Å, 4 Mg at 2.25–2.46 Å
O ×1 at 0.0064 0.6455 0.8993; neighbours 4 Mg at 1.90–2.11 Å
O ×1 at 0.0100 0.3211 0.1096; neighbours 4 Mg at 1.92–2.06 Å, 1 Bi at 2.89 Å
O ×1 at 0.0053 0.7390 0.4986; neighbours 5 Mg at 2.05–2.47 Å, 1 Hf at 2.07 Å
O ×1 at 0.0052 0.2565 0.4830; neighbours 5 Mg at 2.05–2.55 Å, 1 Hf at 2.06 Å
Volume 379.5 Å³ per formula unit, formation energy −2.815 eV/atom

---

Mg14BiHfO16
Space group P1 (No. 1), 32 atoms in the conventional cell
Cell: a = 4.069 Å, b = 7.657 Å, c = 12.255 Å, α = 89.07 °, β = 89.60 °, γ = 89.89 °
Hf ×1 at 0.0019 0.5219 0.9631; neighbours 5 O at 1.96–2.17 Å
Mg ×1 at 0.0007 0.0043 0.4722; neighbours 5 O at 2.08–2.11 Å
Mg ×1 at 0.9997 0.4957 0.4603; neighbours 5 O at 1.96–2.03 Å
Mg ×1 at 0.5050 0.2472 0.0612; neighbours 5 O at 1.89–2.36 Å
Mg ×1 at 0.5023 0.7621 0.0829; neighbours 4 O at 1.87–2.14 Å
Mg ×1 at 0.4991 0.2620 0.5301; neighbours 5 O at 1.97–2.04 Å
Mg ×1 at 0.4992 0.7361 0.5195; neighbours 5 O at 1.98–2.05 Å
Mg ×1 at 0.5121 0.0120 0.2509; neighbours 5 O at 2.01–2.14 Å
Mg ×1 at 0.5014 0.5003 0.3000; neighbours 5 O at 1.98–2.03 Å
Mg ×1 at 0.4926 0.9894 0.6832; neighbours 5 O at 2.05–2.12 Å
Mg ×1 at 0.4993 0.4922 0.7709; neighbours 5 O at 2.00–2.18 Å
Mg ×1 at 0.0028 0.2685 0.2290; neighbours 5 O at 1.99–2.13 Å
Mg ×1 at 0.0028 0.7496 0.2486; neighbours 5 O at 2.00–2.12 Å
Mg ×1 at 0.9963 0.2508 0.6968; neighbours 5 O at 2.02–2.18 Å
Mg ×1 at 0.9966 0.7286 0.6862; neighbours 5 O at 2.00–2.16 Å
Bi ×1 at 0.9063 0.9770 0.9057; neighbours 2 O at 2.47–2.56 Å
O ×1 at 0.0069 0.0123 0.3001; neighbours 5 Mg at 2.11–2.14 Å
O ×1 at 0.0013 0.5002 0.3005; neighbours 5 Mg at 1.96–2.03 Å
O ×1 at 0.9932 0.9876 0.7058; neighbours 4 Mg at 2.00–2.06 Å, 1 Bi at 2.47 Å
O ×1 at 0.9996 0.4941 0.7870; neighbours 4 Mg at 2.04–2.18 Å, 1 Hf at 2.17 Å
O ×1 at 0.5020 0.2725 0.2259; neighbours 5 Mg at 1.98–2.04 Å
O ×1 at 0.5024 0.7476 0.2460; neighbours 5 Mg at 2.00–2.04 Å
O ×1 at 0.4959 0.2622 0.6964; neighbours 5 Mg at 2.00–2.10 Å
O ×1 at 0.4964 0.7173 0.6861; neighbours 5 Mg at 2.00–2.08 Å
O ×1 at 0.5664 0.0037 0.0816; neighbours 3 Mg at 1.87–2.09 Å, 1 Bi at 2.56 Å
O ×1 at 0.5022 0.5011 0.9490; neighbours 2 Hf at 2.05 Å, 2 Mg at 2.18–2.36 Å
O ×1 at 0.4992 0.0008 0.5102; neighbours 5 Mg at 2.02–2.12 Å
O ×1 at 0.4997 0.4960 0.4614; neighbours 5 Mg at 1.97–2.03 Å
O ×1 at 0.0075 0.3158 0.0598; neighbours 1 Hf at 1.96 Å, 3 Mg at 2.09–2.11 Å
O ×1 at 0.0111 0.6927 0.0820; neighbours 1 Hf at 1.98 Å, 3 Mg at 2.07–2.14 Å
O ×1 at 0.9990 0.2606 0.5298; neighbours 5 Mg at 1.98–2.10 Å
O ×1 at 0.9992 0.7379 0.5178; neighbours 5 Mg at 1.99–2.11 Å
Volume 381.7 Å³ per formula unit, formation energy −2.854 eV/atom

---

NaSrBiHfO6
Space group F-43m (No. 216), 40 atoms in the conventional cell
Cell: a = 8.179 Å
Na ×4 at 0.5000 0.5000 0.0000; neighbours 12 O at 2.89 Å
Sr ×4 at 0.5000 0.5000 0.5000; neighbours 12 O at 2.89 Å
Hf ×4 at 0.2500 0.7500 0.2500; neighbours 6 O at 2.05 Å
Bi ×4 at 0.7500 0.7500 0.2500; neighbours 6 O at 2.04 Å
O ×24 at 0.0001 0.2500 0.2500; neighbours 1 Bi at 2.04 Å, 1 Hf at 2.05 Å, 2 Na at 2.89 Å, 2 Sr at 2.89 Å
Volume 136.8 Å³ per formula unit, formation energy −2.439 eV/atom

---

BiHfO4
Space group P-1 (No. 2), 24 atoms in the conventional cell
Cell: a = 5.380 Å, b = 7.668 Å, c = 7.675 Å, α = 97.27 °, β = 90.90 °, γ = 93.43 °
Hf ×2 at 0.7874 0.3302 0.6305; neighbours 7 O at 2.02–2.92 Å
Hf ×2 at 0.7495 0.8320 0.6764; neighbours 6 O at 2.05–2.11 Å
Bi ×2 at 0.2787 0.1545 0.8166; neighbours 6 O at 2.04–2.16 Å
Bi ×2 at 0.2470 0.6339 0.8625; neighbours 8 O at 2.32–2.92 Å
O ×2 at 0.9999 0.3238 0.8770; neighbours 3 Bi at 2.06–2.67 Å, 1 Hf at 2.20 Å
O ×2 at 0.5015 0.3904 0.8022; neighbours 1 Hf at 2.08 Å, 3 Bi at 2.13–2.92 Å
O ×2 at 0.6009 0.8230 0.9258; neighbours 2 Bi at 2.05–2.33 Å, 1 Hf at 2.09 Å
O ×2 at 0.6020 0.0765 0.6839; neighbours 2 Hf at 2.07–2.22 Å, 1 Bi at 2.11 Å
O ×2 at 0.0884 0.9159 0.8125; neighbours 2 Bi at 2.04–2.44 Å, 1 Hf at 2.11 Å
O ×2 at 0.9116 0.5865 0.6651; neighbours 3 Hf at 2.02–2.92 Å, 1 Bi at 2.32 Å
O ×2 at 0.0954 0.1759 0.5686; neighbours 2 Hf at 2.06–2.12 Å, 1 Bi at 2.16 Å
O ×2 at 0.5811 0.3029 0.4044; neighbours 2 Hf at 2.03–2.05 Å, 1 Bi at 2.35 Å
Volume 78.4 Å³ per formula unit, formation energy −2.400 eV/atom